# Relaxed crystal structures (calculated, ±5 kJ/mol per atom)

ErCoAl
Space group Amm2 (No. 38), 24 atoms in the conventional cell
Cell: a = 8.410 Å, b = 5.331 Å, c = 9.135 Å
Er ×4; neighbours 5 Co at 2.90–3.15 Å, 7 Al at 3.11–3.15 Å, 4 Er at 3.23–3.35 Å
Er ×4; neighbours 4 Er at 2.95–3.25 Å, 7 Co at 3.01–3.11 Å, 5 Al at 3.01–3.14 Å
Al ×4; neighbours 4 Co at 2.52–2.71 Å, 2 Al at 2.77 Å, 6 Er at 3.01–3.15 Å
Al ×4; neighbours 2 Co at 2.61–2.67 Å, 4 Al at 2.63–2.77 Å, 6 Er at 3.12–3.14 Å
Co ×2; neighbours 6 Al at 2.61–2.71 Å, 6 Er at 3.11–3.15 Å
Co ×4; neighbours 4 Co at 2.48–2.85 Å, 2 Al at 2.53 Å, 6 Er at 2.90–3.05 Å
Co ×2; neighbours 4 Co at 2.51–2.78 Å, 2 Al at 2.52 Å, 6 Er at 2.93–3.05 Å
Volume 51.2 Å³ per formula unit, formation energy -123 kJ/mol

GdCo4B4
Space group P4_2/nmc (No. 137), 18 atoms in the conventional cell
Cell: a = 5.018 Å, c = 7.002 Å
Gd ×2; neighbours 12 Co at 2.83–2.97 Å, 12 B at 2.88 Å
Co ×8; neighbours 5 B at 2.06–2.11 Å, 6 Co at 2.47–2.98 Å, 3 Gd at 2.83–2.97 Å
B ×8; neighbours 1 B at 1.75 Å, 5 Co at 2.06–2.11 Å, 3 Gd at 2.88 Å
Volume 88.1 Å³ per formula unit, formation energy -385 kJ/mol